Crystal structures (computed, machine-learned potential, ±0.05 eV per atom)

### Au3Ge
Space group P6_3/mmc (No. 194), 8 atoms in the conventional cell
Cell: a = 5.673 Å, c = 4.903 Å
Ge ×2 at 0.6667 0.3333 0.2500
Au ×6 at 0.3333 0.1667 0.7500
Volume 68.3 Å³ per formula unit, formation energy 0.60 eV per formula unit
Same arrangement of atoms: CoNi3, Na3Pu, Zr3Sn, Ag3Zn

### Au3Ge
Space group Fm-3m (No. 225), 16 atoms in the conventional cell
Cell: a = 6.494 Å
Ge ×4 at 0.5000 0.0000 0.0000
Au ×8 at 0.2500 0.2500 0.7500
Au ×4 at 0.0000 0.0000 0.0000
Volume 68.5 Å³ per formula unit, formation energy 0.65 eV per formula unit
Same arrangement of atoms: Mg3Ga, Li3B, Rb3Sr